## Lowest-energy products of mixtures of solids, 0 K (calculated)

IrI3 + RhI3: no products of lower energy found

Yb2S3 + Fe ⟶ FeS + 2 YbS
Formation energies (eV): Yb2S3 -10.224; Fe 0.000; FeS -0.930; YbS -4.768.
ΔE = 1×(-0.930) + 2×(-4.768) − 1×(-10.224) − 1×(0.000) ≈ -0.24 ± 0.2 eV

CCl4 + HoCl3: no products of lower energy found

WS2 + Ag: no products of lower energy found

Pr2O3 + La2O3: no products of lower energy found

RbF + BaF2: no products of lower energy found

Na2Se + Al2Se3 ⟶ 2 NaAlSe2
Formation energies (eV): Na2Se -3.8050; Al2Se3 -5.2699; NaAlSe2 -5.0196.
ΔE = 2×(-5.0196) − 1×(-3.8050) − 1×(-5.2699) ≈ -0.96 ± 0.2 eV

RuS2 + P2S5: no products of lower energy found

Er2Te3 + PbTe: no products of lower energy found

Yb2O3 + Sc2O3: no products of lower energy found

Cr2S3 + 3 Ca → 2 Cr + 3 CaS   −10.19 ± 0.3 eV
4 GeS + 2 Li2S → 2 Ge + GeS2 + Li4GeS4   −0.86 ± 0.5 eV
PtI4 + 2 Be → Pt + 2 BeI2   −3.72 ± 0.14 eV
Dy2O3 + 2 GeO2 → Dy2Ge2O7   −1.20 ± 0.18 eV
InBr3 + Pr → In + PrBr3   −4.84 ± 0.1 eV
2 ScBr3 + 3 Mg → 2 Sc + 3 MgBr2   −1.18 ± 0.2 eV
3 SiTe2 + 2 Er2Te3 → 3 Si + 4 ErTe3   −0.84 ± 0.7 eV
5 B2O3 + 10 Dy → 2 DyB4 + 3 Dy2O3 + 2 DyBO3   −31.72 ± 0.7 eV
2 AgI + Sr → 2 Ag + SrI2   −4.59 ± 0.1 eV
As2S3 + Sb2S3: no products of lower energy found

Fe2O3 + Dy2O3 ⟶ 2 DyFeO3   -0.52 ± 0.17 eV
FeBr3 + In ⟶ InFeBr3   -1.33 ± 0.1 eV

LaI3 + Nb: no products of lower energy found
3 NbCl5 + 5 Tb → 3 Nb + 5 TbCl3   −629 ± 10 kcal/mol
2 MnS + Th → 2 Mn + ThS2   −55 ± 10 kcal/mol